## Crystal structures (calculated, from a machine-learned potential, ±0.03 eV/atom)

RbVP2S7
Space group C2 (No. 5), 22 atoms in the conventional cell
Cell: a = 8.558 Å, b = 9.559 Å, c = 6.396 Å, β = 97.96 °
Rb ×2 at 0.5000 0.6142 0.5000; neighbours 12 S at 3.42–4.12 Å
V ×2 at 0.5000 0.9974 0.0000; neighbours 6 S at 2.42–2.47 Å
P ×4 at 0.8025 0.8528 0.9153; neighbours 4 S at 2.01–2.13 Å
S ×2 at 0.5000 0.4872 0.0000; neighbours 2 P at 2.13 Å, 2 Rb at 3.42 Å
S ×4 at 0.6329 0.1809 0.2309; neighbours 1 P at 2.01 Å, 1 V at 2.47 Å, 1 Rb at 3.43 Å
S ×4 at 0.6605 0.9731 0.7120; neighbours 1 P at 2.01 Å, 1 V at 2.46 Å, 2 Rb at 3.63–3.87 Å
S ×4 at 0.3080 0.8337 0.8260; neighbours 1 P at 2.02 Å, 1 V at 2.42 Å, 2 Rb at 3.52–4.12 Å
Volume 259.1 Å³ per formula unit, formation energy -0.732 eV/atom

Rb3Zr2P5S18
Space group Cc (No. 9), 112 atoms in the conventional cell
Cell: a = 9.289 Å, b = 9.661 Å, c = 33.474 Å, β = 95.88 °
Rb ×4 at 0.3593 0.0980 0.8649; neighbours 11 S at 3.40–4.21 Å
Rb ×4 at 0.8007 0.8860 0.2537; neighbours 11 S at 3.36–4.23 Å
Rb ×4 at 0.8860 0.0840 0.5698; neighbours 10 S at 3.40–3.91 Å
Zr ×4 at 0.3282 0.2029 0.4626; neighbours 7 S at 2.57–2.72 Å
Zr ×4 at 0.4479 0.0622 0.6552; neighbours 7 S at 2.57–2.71 Å
P ×4 at 0.4570 0.2758 0.3767; neighbours 4 S at 1.96–2.14 Å
P ×4 at 0.5305 0.4654 0.9437; neighbours 4 S at 2.01–2.12 Å
P ×4 at 0.4182 0.1340 0.5585; neighbours 4 S at 2.03 Å
P ×4 at 0.4145 0.7801 0.2411; neighbours 4 S at 1.96–2.15 Å
P ×4 at 0.6227 0.7787 0.6743; neighbours 4 S at 2.02–2.11 Å
S ×4 at 0.5027 0.7033 0.1927; neighbours 1 P at 2.03 Å, 1 Zr at 2.61 Å, 2 Rb at 3.71–4.23 Å
S ×4 at 0.4225 0.0139 0.7313; neighbours 1 P at 2.02 Å, 1 Zr at 2.63 Å, 2 Rb at 3.65–4.12 Å
S ×4 at 0.4045 0.2111 0.1683; neighbours 1 P at 2.02 Å, 1 Zr at 2.71 Å, 2 Rb at 3.54–3.84 Å
S ×4 at 0.1743 0.8893 0.1430; neighbours 1 P at 2.02 Å, 1 Zr at 2.57 Å, 1 Rb at 3.45 Å
S ×4 at 0.3719 0.9520 0.5849; neighbours 1 P at 2.03 Å, 1 Zr at 2.61 Å, 1 Rb at 3.60 Å
S ×4 at 0.5376 0.7418 0.4498; neighbours 1 P at 2.01 Å, 1 Zr at 2.72 Å, 1 Rb at 3.50 Å
S ×4 at 0.5201 0.2233 0.3246; neighbours 1 P at 1.96 Å, 3 Rb at 3.36–3.75 Å
S ×4 at 0.8658 0.0337 0.9735; neighbours 1 P at 2.02 Å, 1 Zr at 2.59 Å, 1 Rb at 3.40 Å
S ×4 at 0.4915 0.7039 0.2932; neighbours 1 P at 1.96 Å, 3 Rb at 3.40–3.72 Å
S ×4 at 0.7472 0.2466 0.8865; neighbours 1 P at 2.02 Å, 1 Zr at 2.63 Å, 2 Rb at 3.65–3.88 Å
S ×4 at 0.7038 0.0393 0.1555; neighbours 1 P at 2.04 Å, 1 Zr at 2.57 Å, 2 Rb at 3.64–3.68 Å
S ×4 at 0.5592 0.1751 0.4247; neighbours 1 P at 2.03 Å, 1 Zr at 2.62 Å, 2 Rb at 3.70–4.21 Å
S ×4 at 0.5387 0.1069 0.5117; neighbours 1 P at 2.03 Å, 1 Zr at 2.59 Å, 1 Rb at 3.60 Å
S ×4 at 0.6873 0.7679 0.7366; neighbours 2 P at 2.11–2.15 Å, 2 Rb at 3.54–3.98 Å
S ×4 at 0.5307 0.2423 0.6040; neighbours 1 P at 2.04 Å, 1 Zr at 2.61 Å, 2 Rb at 3.70–3.91 Å
S ×4 at 0.2399 0.7614 0.0349; neighbours 1 P at 2.03 Å, 1 Zr at 2.66 Å, 2 Rb at 3.74–3.90 Å
S ×4 at 0.4988 0.4937 0.3812; neighbours 2 P at 2.12–2.14 Å, 2 Rb at 3.56–4.17 Å
S ×4 at 0.2279 0.9556 0.4634; neighbours 1 P at 2.03 Å, 1 Zr at 2.57 Å, 1 Rb at 3.67 Å
Volume 747.1 Å³ per formula unit, formation energy -0.912 eV/atom

Rb4P2Se9
Space group C2/c (No. 15), 60 atoms in the conventional cell
Cell: a = 9.566 Å, b = 10.442 Å, c = 18.985 Å, β = 93.37 °
Rb ×8 at 0.4690 0.2473 0.5257; neighbours 9 Se at 3.43–4.15 Å
Rb ×8 at 0.3422 0.9076 0.6785; neighbours 10 Se at 3.54–4.40 Å
P ×8 at 0.7413 0.9924 0.6170; neighbours 4 Se at 2.16–2.33 Å
Se ×8 at 0.0213 0.9815 0.3526; neighbours 1 P at 2.33 Å, 1 Se at 2.33 Å, 4 Rb at 3.65–4.32 Å
Se ×8 at 0.6823 0.2018 0.1415; neighbours 1 P at 2.16 Å, 5 Rb at 3.44–4.40 Å
Se ×8 at 0.6303 0.1291 0.6781; neighbours 1 P at 2.16 Å, 4 Rb at 3.43–3.60 Å
Se ×8 at 0.7550 0.0323 0.5050; neighbours 1 P at 2.18 Å, 5 Rb at 3.58–3.65 Å
Se ×4 at 0.5000 0.3953 0.7500; neighbours 2 Se at 2.33 Å, 2 Rb at 3.62 Å
Volume 473.3 Å³ per formula unit, formation energy -0.785 eV/atom